# Crystal structures (calculated, machine-learned potential, ±3 kJ/mol per atom)

HfSO
Space group P4/nmm (No. 129), 6 atoms in the conventional cell, origin choice 2
Cell: a = 3.553 Å, c = 6.321 Å
Hf ×2 at 0.2500 0.2500 0.1967; neighbours 4 O at 2.17 Å, 5 S at 2.73 Å
S ×2 at 0.2500 0.2500 0.6286; neighbours 5 Hf at 2.73 Å
O ×2 at 0.7500 0.2500 0.0000; neighbours 4 Hf at 2.17 Å
Volume 39.9 Å³ per formula unit, formation energy −820 kJ/mol

---

HfSO6
Space group Pnma (No. 62), 32 atoms in the conventional cell
Cell: a = 11.227 Å, b = 5.633 Å, c = 6.760 Å
Hf ×4 at 0.5705 0.7500 0.8347; neighbours 8 O at 2.10–2.15 Å
S ×4 at 0.8562 0.7500 0.0461; neighbours 4 O at 1.45 Å
O ×8 at 0.9450 0.4993 0.5667; neighbours 1 O at 1.53 Å, 2 Hf at 2.10 Å
O ×4 at 0.9654 0.7500 0.9283; neighbours 1 S at 1.46 Å, 1 Hf at 2.13 Å
O ×4 at 0.7538 0.7500 0.9142; neighbours 1 S at 1.45 Å, 1 Hf at 2.13 Å
O ×8 at 0.8518 0.5381 0.1702; neighbours 1 S at 1.46 Å, 1 Hf at 2.15 Å
Volume 106.9 Å³ per formula unit, formation energy −1644 kJ/mol

---

Sc2Hf2SiS5O24
Space group P1 (No. 1), 102 atoms in the conventional cell
Cell: a = 8.758 Å, b = 8.773 Å, c = 22.676 Å, α = 89.72 °, β = 89.94 °, γ = 60.19 °
Hf: neighbours 6 O at 1.89–2.21 Å
Sc: neighbours 6 O at 1.88–2.20 Å
Si: neighbours 4 O at 1.59–1.64 Å
S: neighbours 4 O at 1.44–1.48 Å
O: neighbours 0 to 1 S at 1.44–1.48 Å, 0 to 1 Sc at 1.88–2.20 Å, 0 to 1 Hf at 1.89–2.21 Å, 0 to 1 Si at 1.59–1.64 Å
Volume 503.9 Å³ per formula unit, formation energy −8147 kJ/mol

---

Hf2Ta2Si3S3O24
Space group P1 (No. 1), 102 atoms in the conventional cell
Cell: a = 8.802 Å, b = 8.810 Å, c = 22.386 Å, α = 89.54 °, β = 89.34 °, γ = 60.13 °
Hf: neighbours 6 O at 1.90–2.32 Å
Ta: neighbours 6 O at 1.81–2.29 Å
Si: neighbours 4 O at 1.56–1.70 Å
S: neighbours 4 O at 1.43–1.51 Å
O: neighbours 0 to 1 S at 1.43–1.51 Å, 0 to 1 Hf at 1.90–2.32 Å, 0 to 1 Si at 1.56–1.70 Å, 0 to 1 Ta at 1.81–2.29 Å
Volume 501.7 Å³ per formula unit, formation energy −8626 kJ/mol

---

Sc4Hf3O12
Space group P1 (No. 1), 57 atoms in the conventional cell
Cell: a = 6.127 Å, b = 6.137 Å, c = 17.975 Å, α = 96.64 °, β = 96.75 °, γ = 99.68 °
Hf ×1 at 0.3360 0.3379 0.3312; neighbours 6 O at 2.04–2.09 Å
Hf ×1 at 0.6700 0.6705 0.6652; neighbours 6 O at 2.04–2.09 Å
Hf ×1 at 0.5090 0.0385 0.8979; neighbours 7 O at 2.04–2.38 Å
Hf ×1 at 0.0630 0.8907 0.2033; neighbours 7 O at 2.07–2.49 Å
Hf ×1 at 0.3958 0.2229 0.5383; neighbours 7 O at 2.06–2.47 Å
Hf ×1 at 0.4896 0.9712 0.1011; neighbours 7 O at 2.05–2.41 Å
Hf ×1 at 0.8255 0.2992 0.4350; neighbours 7 O at 2.03–2.40 Å
Hf ×1 at 0.2483 0.5613 0.9558; neighbours 7 O at 2.04–2.32 Å
Hf ×1 at 0.1572 0.6289 0.7687; neighbours 7 O at 2.03–2.39 Å
Sc ×1 at 0.8339 0.3710 0.2267; neighbours 7 O at 2.06–2.66 Å
Sc ×1 at 0.7369 0.4428 0.0456; neighbours 7 O at 2.06–2.57 Å
Sc ×1 at 0.1668 0.7013 0.5598; neighbours 7 O at 2.06–2.70 Å
Sc ×1 at 0.2687 0.4467 0.1309; neighbours 7 O at 2.06–2.62 Å
Sc ×1 at 0.0666 0.7741 0.3804; neighbours 7 O at 2.06–2.62 Å
Sc ×1 at 0.9931 0.9974 0.9990; neighbours 6 O at 2.06–2.10 Å
Sc ×1 at 0.6035 0.7853 0.4640; neighbours 7 O at 2.06–2.70 Å
Sc ×1 at 0.4011 0.1060 0.7147; neighbours 7 O at 2.05–2.60 Å
Sc ×1 at 0.9326 0.1093 0.7975; neighbours 7 O at 2.07–2.59 Å
Sc ×1 at 0.6052 0.8940 0.2878; neighbours 7 O at 2.07–2.58 Å
Sc ×1 at 0.9408 0.2266 0.6218; neighbours 7 O at 2.06–2.61 Å
Sc ×1 at 0.7264 0.5574 0.8694; neighbours 7 O at 2.08–2.49 Å
O ×1 at 0.6977 0.0914 0.0241; neighbours 2 Sc at 2.07–2.11 Å, 2 Hf at 2.10–2.38 Å
O ×1 at 0.1624 0.3052 0.2246; neighbours 2 Hf at 2.05–2.49 Å, 2 Sc at 2.10–2.12 Å
O ×1 at 0.0519 0.4248 0.3666; neighbours 2 Hf at 2.05–2.07 Å, 2 Sc at 2.12–2.66 Å
O ×1 at 0.5590 0.3186 0.1397; neighbours 3 Sc at 2.06–2.25 Å, 1 Hf at 2.12 Å
O ×1 at 0.4961 0.6351 0.5579; neighbours 2 Hf at 2.06–2.47 Å, 2 Sc at 2.13 Å
O ×1 at 0.3870 0.7569 0.7020; neighbours 2 Hf at 2.06 Å, 2 Sc at 2.11–2.70 Å
O ×1 at 0.1128 0.3378 0.0211; neighbours 1 Hf at 2.04 Å, 3 Sc at 2.07–2.57 Å
O ×1 at 0.9628 0.5700 0.1410; neighbours 3 Sc at 2.06–2.21 Å, 1 Hf at 2.10 Å
O ×1 at 0.8885 0.6486 0.4740; neighbours 3 Sc at 2.06–2.25 Å, 1 Hf at 2.13 Å
O ×1 at 0.8227 0.9731 0.8914; neighbours 1 Hf at 2.04 Å, 3 Sc at 2.06–2.49 Å
O ×1 at 0.8565 0.6987 0.2729; neighbours 3 Sc at 2.06–2.15 Å, 1 Hf at 2.18 Å
O ×1 at 0.4503 0.6739 0.3526; neighbours 1 Hf at 2.04 Å, 3 Sc at 2.07–2.62 Å
O ×1 at 0.2964 0.9018 0.4748; neighbours 3 Sc at 2.06–2.21 Å, 1 Hf at 2.11 Å
O ×1 at 0.2258 0.9827 0.8108; neighbours 2 Sc at 2.07–2.28 Å, 2 Hf at 2.15–2.17 Å
O ×1 at 0.4846 0.6448 0.0588; neighbours 2 Hf at 2.05–2.16 Å, 2 Sc at 2.16–2.27 Å
O ×1 at 0.1914 0.0288 0.6068; neighbours 3 Sc at 2.06–2.15 Å, 1 Hf at 2.17 Å
O ×1 at 0.7808 0.0072 0.6855; neighbours 1 Hf at 2.04 Å, 3 Sc at 2.06–2.60 Å
O ×1 at 0.6252 0.2260 0.8101; neighbours 3 Sc at 2.05–2.15 Å, 1 Hf at 2.17 Å
O ×1 at 0.3731 0.7793 0.1922; neighbours 2 Sc at 2.07–2.16 Å, 2 Hf at 2.15–2.24 Å
O ×1 at 0.2247 0.9929 0.3126; neighbours 2 Hf at 2.07–2.09 Å, 2 Sc at 2.11–2.58 Å
O ×1 at 0.8209 0.9754 0.3943; neighbours 1 Hf at 2.03 Å, 3 Sc at 2.12–2.22 Å
O ×1 at 0.5023 0.3631 0.9406; neighbours 2 Hf at 2.06–2.15 Å, 2 Sc at 2.19–2.27 Å
O ×1 at 0.7688 0.0125 0.1877; neighbours 2 Hf at 2.07–2.13 Å, 2 Sc at 2.18–2.29 Å
O ×1 at 0.7057 0.1139 0.5265; neighbours 2 Sc at 2.07–2.15 Å, 2 Hf at 2.14–2.23 Å
O ×1 at 0.5567 0.3265 0.6474; neighbours 2 Hf at 2.07–2.08 Å, 2 Sc at 2.10–2.61 Å
O ×1 at 0.1550 0.3056 0.7277; neighbours 1 Hf at 2.03 Å, 3 Sc at 2.11–2.25 Å
O ×1 at 0.1646 0.0100 0.1066; neighbours 2 Hf at 2.06–2.08 Å, 2 Sc at 2.08–2.62 Å
O ×1 at 0.1020 0.3433 0.5231; neighbours 2 Hf at 2.06–2.14 Å, 2 Sc at 2.17–2.26 Å
O ×1 at 0.0381 0.4370 0.8578; neighbours 2 Hf at 2.04–2.22 Å, 2 Sc at 2.13–2.18 Å
O ×1 at 0.9053 0.6487 0.9775; neighbours 3 Sc at 2.08–2.10 Å, 1 Hf at 2.32 Å
O ×1 at 0.6375 0.2488 0.3078; neighbours 2 Hf at 2.09–2.40 Å, 2 Sc at 2.12–2.14 Å
O ×1 at 0.4945 0.3362 0.4394; neighbours 3 Hf at 2.07–2.10 Å, 1 Sc at 2.70 Å
O ×1 at 0.4286 0.6809 0.8610; neighbours 1 Sc at 2.09 Å, 3 Hf at 2.16–2.26 Å
O ×1 at 0.9719 0.5809 0.6419; neighbours 2 Hf at 2.09–2.39 Å, 2 Sc at 2.13 Å
O ×1 at 0.8332 0.6769 0.7733; neighbours 2 Hf at 2.07 Å, 2 Sc at 2.09–2.59 Å
O ×1 at 0.2950 0.9096 0.9739; neighbours 3 Hf at 2.09–2.41 Å, 1 Sc at 2.10 Å
Volume 218.4 Å³ per formula unit, formation energy −7184 kJ/mol

---

Sc4Hf3O12
Space group P1 (No. 1), 95 atoms in the conventional cell
Cell: a = 6.107 Å, b = 6.131 Å, c = 29.553 Å, α = 89.99 °, β = 89.93 °, γ = 80.44 °
Hf: neighbours 6 to 7 O at 2.01–2.43 Å
Sc: neighbours 6 to 7 O at 2.03–2.83 Å
O: neighbours 1 to 4 Sc at 2.03–2.83 Å, 0 to 3 Hf at 2.01–2.43 Å
Volume 218.2 Å³ per formula unit, formation energy −7180 kJ/mol